Crystal structures (calculated, ±3 kJ/mol per atom)

InF3
Space group R-3c (No. 167), 24 atoms in the conventional cell
Cell: a = 5.320 Å, c = 14.419 Å
In ×6; neighbours 6 F at 2.06 Å
F ×18; neighbours 2 In at 2.06 Å
Volume 58.9 Å³ per formula unit, formation energy -1061 kJ/mol
Same arrangement of atoms: TmCl3, RhF3, CrF3, MoF3

K3InF6
Space group Pn-3 (No. 201), 40 atoms in the conventional cell
Cell: a = 8.905 Å
K ×2; neighbours 12 F at 3.14 Å
K ×4; neighbours 6 F at 2.53 Å
K ×6; neighbours 8 F at 2.60–3.28 Å
In ×4; neighbours 6 F at 2.06 Å
F ×24; neighbours 1 In at 2.06 Å, 4 K at 2.53–3.28 Å
Volume 176.5 Å³ per formula unit, formation energy -2858 kJ/mol
Same arrangement of atoms: K3TlF6

K2LiInF6
Space group Fm-3m (No. 225), 40 atoms in the conventional cell
Cell: a = 8.157 Å
K ×8; neighbours 12 F at 2.88 Å
Li ×4; neighbours 6 F at 2.03 Å
In ×4; neighbours 6 F at 2.05 Å
F ×24; neighbours 1 Li at 2.03 Å, 1 In at 2.05 Å, 4 K at 2.88 Å
Volume 135.7 Å³ per formula unit, formation energy -2913 kJ/mol
Same arrangement of atoms: Rb2NaTaBr6, Na2TbWO6, Cs2TlHgI6, Ba2MgMoO6

K2NaInF6
Space group Fm-3m (No. 225), 40 atoms in the conventional cell
Cell: a = 8.491 Å
K ×8; neighbours 12 F at 3.00 Å
Na ×4; neighbours 6 F at 2.20 Å
In ×4; neighbours 6 F at 2.05 Å
F ×24; neighbours 1 In at 2.05 Å, 1 Na at 2.20 Å, 4 K at 3.00 Å
Volume 153.0 Å³ per formula unit, formation energy -2878 kJ/mol
Same arrangement of atoms: Ba2ZrTiO6, CsRb2AsI6, Rb2CuYCl6, Cs2HgGaI6


Crystal structures (±0.03 eV per atom)

### Rb2KInF6
Space group I4/m (No. 87), 20 atoms in the conventional cell
Cell: a = 6.300 Å, c = 9.196 Å
K ×2; neighbours 6 F at 2.53 Å
Rb ×4; neighbours 12 F at 2.85–3.63 Å
In ×2; neighbours 6 F at 2.06 Å
F ×8; neighbours 1 In at 2.06 Å, 1 K at 2.54 Å, 4 Rb at 2.85–3.63 Å
F ×4; neighbours 1 In at 2.07 Å, 1 K at 2.53 Å, 4 Rb at 3.16 Å
Volume 182.5 Å³ per formula unit, formation energy -29.81 eV per formula unit
Same arrangement of atoms: Sr2CuWO6, Sr2CuMoO6, Rb2KScF6, Sr2FeWO6

### Rb2KInF6
Space group P2_1/c (No. 14), 20 atoms in the conventional cell
Cell: a = 6.327 Å, b = 6.442 Å, c = 10.996 Å, β = 125.12 °
K ×2; neighbours 6 F at 2.55–2.57 Å
Rb ×4; neighbours 9 F at 2.79–3.61 Å
In ×2; neighbours 6 F at 2.06 Å
F ×4; neighbours 1 In at 2.07 Å, 1 K at 2.55 Å, 3 Rb at 2.81–3.15 Å
F ×4; neighbours 1 In at 2.06 Å, 1 K at 2.55 Å, 3 Rb at 2.79–3.61 Å
F ×4; neighbours 1 In at 2.07 Å, 1 K at 2.57 Å, 3 Rb at 2.80–3.16 Å
Volume 183.3 Å³ per formula unit, formation energy -29.84 eV per formula unit

### K2InSbF6
Space group P1 (No. 1), 10 atoms in the conventional cell
Cell: a = 6.202 Å, b = 6.245 Å, c = 6.449 Å, α = 112.40 °, β = 112.98 °, γ = 92.69 °
K ×1; neighbours 6 F at 2.61–3.37 Å
K ×1; neighbours 6 F at 2.61–3.39 Å
In ×1; neighbours 5 F at 2.14–2.76 Å
Sb ×1; neighbours 5 F at 1.95–2.08 Å
F ×1; neighbours 1 Sb at 2.07 Å, 1 In at 2.53 Å, 2 K at 3.37–3.39 Å
F ×1; neighbours 1 In at 2.14 Å, 2 K at 2.61 Å
F ×1; neighbours 1 Sb at 2.08 Å, 2 K at 2.64 Å, 1 In at 2.76 Å
F ×1; neighbours 1 Sb at 2.08 Å, 1 In at 2.57 Å, 2 K at 2.72–2.82 Å
F ×1; neighbours 1 Sb at 2.08 Å, 1 In at 2.55 Å, 2 K at 2.73–2.85 Å
F ×1; neighbours 1 Sb at 1.95 Å, 2 K at 2.63 Å
Volume 206.9 Å³ per formula unit, formation energy -24.95 eV per formula unit

### K2ScInF6
Space group Fm-3m (No. 225), 40 atoms in the conventional cell
Cell: a = 9.081 Å
K ×8; neighbours 12 F at 3.22 Å
Sc ×4; neighbours 6 F at 2.00 Å
In ×4; neighbours 6 F at 2.54 Å
F ×24; neighbours 1 Sc at 2.00 Å, 1 In at 2.54 Å, 4 K at 3.22 Å
Volume 187.2 Å³ per formula unit, formation energy -31.97 eV per formula unit
Same arrangement of atoms: Ba2CaCrO6, Sr2SmWO6, CsRb2AsCl6, Sr2NdMnO6

### K2TlInF6
Space group Fm-3m (No. 225), 40 atoms in the conventional cell
Cell: a = 9.245 Å
K ×8; neighbours 12 F at 3.28 Å
Tl ×4; neighbours 6 F at 2.57 Å
In ×4; neighbours 6 F at 2.05 Å
F ×24; neighbours 1 In at 2.05 Å, 1 Tl at 2.57 Å, 4 K at 3.28 Å
Volume 197.5 Å³ per formula unit, formation energy -26.08 eV per formula unit
Same arrangement of atoms: Ba2NdVO6, K2AuAsF6, Rb2NaCrF6, Sr2SmWO6

### Na3Li3In2F12
Space group Ia-3d (No. 230), 160 atoms in the conventional cell
Cell: a = 12.552 Å
Na ×24; neighbours 8 F at 2.40–2.51 Å
Li ×24; neighbours 4 F at 1.84 Å
In ×16; neighbours 6 F at 2.06 Å
F ×96; neighbours 1 Li at 1.84 Å, 1 In at 2.06 Å, 2 Na at 2.40–2.51 Å
Volume 247.2 Å³ per formula unit, formation energy -60.04 eV per formula unit
Same arrangement of atoms: Cd3Al2Si3O12, Li3Y3Te2O12, Li3La3Mo2O12, Ca3Ti2Ge3O12